## Crystal structures (computed, from a machine-learned potential, ±0.03 eV/atom)

CdHo2S4
Space group Cm (No. 8), 140 atoms in the conventional cell
Cell: a = 13.514 Å, b = 7.961 Å, c = 32.791 Å, β = 98.78 °
Ho ×2 at 0.0093 0.0000 0.0007; neighbours 4 S at 2.58–2.60 Å
Ho ×4 at 0.6270 0.7534 0.1242; neighbours 6 S at 2.69–2.75 Å
Ho ×2 at 0.4076 0.0000 0.2006; neighbours 4 S at 2.58–2.60 Å
Ho ×2 at 0.6773 0.0000 0.0255; neighbours 6 S at 2.70–2.74 Å
Ho ×4 at 0.5264 0.2532 0.3246; neighbours 6 S at 2.69–2.75 Å
Ho ×2 at 0.8068 0.0000 0.4011; neighbours 4 S at 2.58–2.60 Å
Ho ×2 at 0.5758 0.5000 0.2257; neighbours 6 S at 2.70–2.74 Å
Ho ×4 at 0.9233 0.2536 0.5249; neighbours 6 S at 2.68–2.74 Å
Ho ×2 at 0.4741 0.0000 0.4259; neighbours 6 S at 2.70–2.74 Å
Ho ×4 at 0.8268 0.7519 0.7270; neighbours 6 S at 2.68–2.74 Å
Ho ×2 at 0.8681 0.0000 0.6259; neighbours 6 S at 2.69–2.75 Å
Ho ×2 at 0.5748 0.5000 0.7267; neighbours 6 S at 2.68–2.74 Å
Ho ×4 at 0.7283 0.2518 0.9238; neighbours 6 S at 2.69–2.75 Å
Ho ×2 at 0.7016 0.5000 0.6004; neighbours 4 S at 2.57–2.60 Å
Ho ×2 at 0.7828 0.5000 0.8262; neighbours 6 S at 2.67–2.76 Å
Cd ×2 at 0.3462 0.0000 0.0475; neighbours 4 S at 2.52–2.58 Å
Cd ×2 at 0.7457 0.0000 0.2489; neighbours 4 S at 2.53–2.57 Å
Cd ×2 at 0.8694 0.0000 0.1234; neighbours 6 S at 2.69–2.74 Å
Cd ×2 at 0.6434 0.5000 0.4491; neighbours 4 S at 2.53–2.57 Å
Cd ×2 at 0.7691 0.5000 0.3236; neighbours 6 S at 2.69–2.74 Å
Cd ×2 at 0.0451 0.5000 0.6505; neighbours 4 S at 2.54–2.56 Å
Cd ×2 at 0.6651 0.0000 0.5239; neighbours 6 S at 2.68–2.74 Å
Cd ×2 at 0.9505 0.0000 0.8515; neighbours 4 S at 2.51–2.59 Å
Cd ×2 at 0.1069 0.5000 0.8026; neighbours 4 S at 2.50–2.58 Å
Cd ×2 at 0.9755 0.5000 0.9222; neighbours 6 S at 2.68–2.75 Å
S ×2 at 0.5351 0.0000 0.0759; neighbours 1 Cd at 2.58 Å, 3 Ho at 2.70 Å
S ×4 at 0.2701 0.2607 0.0757; neighbours 2 Cd at 2.55–2.69 Å, 2 Ho at 2.69 Å
S ×2 at 0.7225 0.0000 0.1708; neighbours 2 Cd at 2.53–2.70 Å, 2 Ho at 2.69 Å
S ×4 at 0.4803 0.2688 0.1728; neighbours 3 Ho at 2.58–2.73 Å, 1 Cd at 2.74 Å
S ×2 at 0.9344 0.0000 0.2763; neighbours 1 Cd at 2.57 Å, 3 Ho at 2.70 Å
S ×4 at 0.6693 0.2616 0.2760; neighbours 2 Cd at 2.54–2.69 Å, 2 Ho at 2.69 Å
S ×2 at 0.6218 0.5000 0.3712; neighbours 2 Cd at 2.53–2.71 Å, 2 Ho at 2.69 Å
S ×2 at 0.5264 0.5000 0.0803; neighbours 3 Ho at 2.59–2.72 Å, 1 Cd at 2.72 Å
S ×2 at 0.2162 0.0000 0.1737; neighbours 4 Ho at 2.60–2.75 Å
S ×2 at 0.8320 0.5000 0.4764; neighbours 1 Cd at 2.57 Å, 3 Ho at 2.70–2.72 Å
S ×4 at 0.8794 0.2685 0.3730; neighbours 3 Ho at 2.58–2.73 Å, 1 Cd at 2.74 Å
S ×4 at 0.0664 0.2608 0.4764; neighbours 2 Cd at 2.55–2.68 Å, 2 Ho at 2.68–2.70 Å
S ×2 at 0.4261 0.0000 0.2804; neighbours 3 Ho at 2.59–2.72 Å, 1 Cd at 2.72 Å
S ×2 at 0.0184 0.5000 0.5720; neighbours 2 Cd at 2.54–2.71 Å, 2 Ho at 2.70 Å
S ×2 at 0.6153 0.0000 0.3742; neighbours 4 Ho at 2.60–2.75 Å
S ×2 at 0.7325 0.0000 0.6778; neighbours 1 Cd at 2.55 Å, 3 Ho at 2.69–2.74 Å
S ×4 at 0.7757 0.7676 0.5731; neighbours 3 Ho at 2.57–2.73 Å, 1 Cd at 2.74 Å
S ×2 at 0.9248 0.0000 0.7716; neighbours 1 Cd at 2.59 Å, 3 Ho at 2.68 Å
S ×2 at 0.8227 0.0000 0.4809; neighbours 3 Ho at 2.59–2.72 Å, 1 Cd at 2.73 Å
S ×4 at 0.4690 0.2670 0.6764; neighbours 1 Cd at 2.56 Å, 3 Ho at 2.71–2.74 Å
S ×2 at 0.5105 0.5000 0.5744; neighbours 4 Ho at 2.59–2.75 Å
S ×4 at 0.6805 0.2656 0.7738; neighbours 1 Cd at 2.58 Å, 3 Ho at 2.68–2.76 Å
S ×2 at 0.6385 0.5000 0.8753; neighbours 1 Cd at 2.54 Å, 3 Ho at 2.70 Å
S ×2 at 0.7271 0.5000 0.6806; neighbours 4 Ho at 2.60–2.74 Å
S ×2 at 0.8262 0.5000 0.9697; neighbours 2 Cd at 2.52–2.73 Å, 2 Ho at 2.70 Å
S ×4 at 0.8730 0.2615 0.8757; neighbours 2 Cd at 2.51–2.68 Å, 2 Ho at 2.67–2.69 Å
S ×2 at 0.9191 0.5000 0.7729; neighbours 1 Cd at 2.58 Å, 3 Ho at 2.70–2.73 Å
S ×4 at 0.0828 0.2676 0.9727; neighbours 3 Ho at 2.58–2.73 Å, 1 Cd at 2.75 Å
S ×2 at 0.1298 0.5000 0.8796; neighbours 2 Cd at 2.50–2.68 Å, 2 Ho at 2.70 Å
S ×2 at 0.3180 0.5000 0.9736; neighbours 4 Ho at 2.60–2.75 Å
Volume 174.3 Å³ per formula unit, formation energy -1.875 eV/atom

RbSn2Br5
Space group I4/mcm (No. 140), 32 atoms in the conventional cell
Cell: a = 8.317 Å, c = 14.494 Å
Rb ×4 at 0.5000 0.5000 0.2500; neighbours 10 Br at 3.54–3.62 Å
Sn ×8 at 0.8214 0.6786 0.0000; neighbours 8 Br at 2.73–3.44 Å
Br ×16 at 0.6600 0.8400 0.1357; neighbours 3 Sn at 2.73–3.44 Å, 2 Rb at 3.54 Å
Br ×4 at 0.5000 0.5000 0.0000; neighbours 4 Sn at 3.06 Å, 2 Rb at 3.62 Å
Volume 250.6 Å³ per formula unit, formation energy -1.166 eV/atom
Same arrangement of atoms: KSn2I5, InSn2I5, Pb2InI5, CsPb2Br5

SrCa7Mn6Cr2O20
Space group P1 (No. 1), 36 atoms in the conventional cell
Cell: a = 7.482 Å, b = 7.516 Å, c = 7.901 Å, α = 90.68 °, β = 90.50 °, γ = 90.86 °
Sr ×1 at 0.2528 0.7107 0.2431; neighbours 9 O at 2.50–3.37 Å
Ca ×1 at 0.3102 0.2597 0.2772; neighbours 7 O at 2.34–2.67 Å
Ca ×1 at 0.2541 0.7618 0.7218; neighbours 7 O at 2.24–2.84 Å
Ca ×1 at 0.2393 0.3021 0.7229; neighbours 8 O at 2.38–2.88 Å
Ca ×1 at 0.7409 0.7516 0.2770; neighbours 8 O at 2.38–2.78 Å
Ca ×1 at 0.7459 0.2808 0.2742; neighbours 9 O at 2.38–3.07 Å
Ca ×1 at 0.7306 0.7287 0.7630; neighbours 7 O at 2.26–2.61 Å
Ca ×1 at 0.7280 0.2561 0.7295; neighbours 9 O at 2.31–2.89 Å
Mn ×1 at 0.0007 0.4801 0.9905; neighbours 5 O at 1.87–2.34 Å
Mn ×1 at 0.9927 0.0117 0.4909; neighbours 5 O at 1.87–2.20 Å
Mn ×1 at 0.9939 0.5186 0.5004; neighbours 6 O at 1.89–2.21 Å
Mn ×1 at 0.5137 0.4893 0.0017; neighbours 6 O at 1.87–2.14 Å
Mn ×1 at 0.4972 0.0036 0.5172; neighbours 5 O at 1.91–1.95 Å
Mn ×1 at 0.5020 0.5094 0.5048; neighbours 5 O at 1.87–1.93 Å
Cr ×1 at 0.0364 0.0286 0.0204; neighbours 3 O at 1.73–1.78 Å
Cr ×1 at 0.4767 0.9832 0.0112; neighbours 5 O at 1.88–2.08 Å
O ×1 at 0.9883 0.1921 0.8756; neighbours 1 Cr at 1.73 Å, 2 Ca at 2.31–2.38 Å, 1 Mn at 2.34 Å
O ×1 at 0.0441 0.7688 0.4819; neighbours 2 Mn at 1.87–1.92 Å, 2 Ca at 2.45–2.78 Å, 1 Sr at 2.50 Å
O ×1 at 0.9526 0.2625 0.5139; neighbours 2 Mn at 1.92–1.95 Å, 3 Ca at 2.40–2.71 Å
O ×1 at 0.5690 0.7504 0.0175; neighbours 1 Cr at 1.89 Å, 1 Mn at 2.00 Å, 2 Ca at 2.36–2.41 Å, 1 Sr at 2.99 Å
O ×1 at 0.5256 0.2287 0.0351; neighbours 1 Cr at 1.88 Å, 1 Mn at 1.98 Å, 3 Ca at 2.52–2.87 Å
O ×1 at 0.5368 0.2553 0.4981; neighbours 2 Mn at 1.92 Å, 4 Ca at 2.31–2.88 Å
O ×1 at 0.2306 0.9000 0.9851; neighbours 2 Cr at 1.78–1.94 Å, 1 Ca at 2.32 Å, 1 Sr at 2.51 Å
O ×1 at 0.2530 0.4545 0.0310; neighbours 2 Mn at 1.93–1.98 Å, 2 Ca at 2.49–2.68 Å, 1 Sr at 2.54 Å
O ×1 at 0.2420 0.0466 0.5381; neighbours 2 Mn at 1.91–1.95 Å, 3 Ca at 2.40–2.67 Å
O ×1 at 0.2471 0.4828 0.4762; neighbours 2 Mn at 1.93 Å, 3 Ca at 2.34–2.84 Å, 1 Sr at 2.53 Å
O ×1 at 0.7549 0.4724 0.9422; neighbours 2 Mn at 1.87 Å, 3 Ca at 2.33–3.01 Å
O ×1 at 0.7459 0.9504 0.5279; neighbours 2 Mn at 1.91 Å, 3 Ca at 2.47–2.79 Å
O ×1 at 0.7470 0.5596 0.5257; neighbours 2 Mn at 1.87–1.89 Å, 4 Ca at 2.26–2.87 Å
O ×1 at 0.9308 0.0179 0.2186; neighbours 1 Cr at 1.76 Å, 1 Mn at 2.20 Å, 2 Ca at 2.47–2.49 Å, 1 Sr at 3.37 Å
O ×1 at 0.9566 0.5149 0.2227; neighbours 2 Mn at 1.88–2.21 Å, 2 Ca at 2.39–2.46 Å, 1 Sr at 2.64 Å
O ×1 at 0.0348 0.5632 0.7702; neighbours 2 Mn at 1.87–2.17 Å, 3 Ca at 2.24–2.61 Å
O ×1 at 0.4749 0.9697 0.2744; neighbours 1 Mn at 1.94 Å, 1 Cr at 2.08 Å, 3 Ca at 2.52–3.07 Å, 1 Sr at 2.55 Å
O ×1 at 0.5243 0.5162 0.2697; neighbours 2 Mn at 1.87–2.13 Å, 3 Ca at 2.38–2.49 Å, 1 Sr at 2.53 Å
O ×1 at 0.5106 0.9826 0.7624; neighbours 1 Mn at 1.95 Å, 1 Cr at 1.98 Å, 3 Ca at 2.53–2.62 Å
O ×1 at 0.4660 0.5354 0.7379; neighbours 2 Mn at 1.87–2.14 Å, 4 Ca at 2.35–2.89 Å
Volume 444.2 Å³ per formula unit, formation energy -2.532 eV/atom

NdZrO3
Space group P1 (No. 1), 40 atoms in the conventional cell
Cell: a = 5.776 Å, b = 7.946 Å, c = 11.591 Å, α = 90.33 °, β = 91.17 °, γ = 90.47 °
Nd ×1 at 0.8083 0.5291 0.6172; neighbours 8 O at 2.32–3.18 Å
Nd ×1 at 0.7818 0.0036 0.6187; neighbours 8 O at 2.45–3.22 Å
Nd ×1 at 0.7801 0.9847 0.1025; neighbours 10 O at 2.30–3.31 Å
Nd ×1 at 0.7540 0.4810 0.1209; neighbours 10 O at 2.26–3.21 Å
Nd ×1 at 0.2033 0.9860 0.8723; neighbours 8 O at 2.35–3.28 Å
Nd ×1 at 0.1868 0.5115 0.8823; neighbours 9 O at 2.36–3.29 Å
Nd ×1 at 0.2289 0.9817 0.4021; neighbours 9 O at 2.30–3.29 Å
Nd ×1 at 0.2092 0.4989 0.3748; neighbours 8 O at 2.26–3.16 Å
Zr ×1 at 0.7107 0.2620 0.8540; neighbours 7 O at 2.01–2.90 Å
Zr ×1 at 0.6863 0.7511 0.8488; neighbours 6 O at 2.13–2.58 Å
Zr ×1 at 0.7390 0.2454 0.3752; neighbours 6 O at 2.05–2.17 Å
Zr ×1 at 0.7148 0.7504 0.3567; neighbours 6 O at 2.08–2.29 Å
Zr ×1 at 0.3119 0.7485 0.6483; neighbours 6 O at 2.13–2.55 Å
Zr ×1 at 0.2974 0.2648 0.6464; neighbours 7 O at 2.10–2.81 Å
Zr ×1 at 0.2606 0.2456 0.1275; neighbours 6 O at 2.04–2.16 Å
Zr ×1 at 0.2742 0.7533 0.1388; neighbours 6 O at 2.05–2.26 Å
O ×1 at 0.0197 0.2122 0.9981; neighbours 2 Zr at 2.04–2.46 Å, 4 Nd at 2.56–3.01 Å
O ×1 at 0.0054 0.7971 0.0046; neighbours 2 Zr at 2.21–2.58 Å, 4 Nd at 2.30–3.21 Å
O ×1 at 0.0109 0.2091 0.4897; neighbours 2 Zr at 2.06–2.47 Å, 4 Nd at 2.44–3.18 Å
O ×1 at 0.9953 0.7943 0.4960; neighbours 2 Zr at 2.29–2.55 Å, 4 Nd at 2.30–3.01 Å
O ×1 at 0.9811 0.3394 0.7429; neighbours 2 Zr at 2.13–2.24 Å, 3 Nd at 2.32–3.22 Å
O ×1 at 0.0078 0.7102 0.7541; neighbours 2 Zr at 2.18–2.20 Å, 4 Nd at 2.40–3.10 Å
O ×1 at 0.7514 0.5038 0.4167; neighbours 2 Zr at 2.09 Å, 3 Nd at 2.35–3.16 Å
O ×1 at 0.7673 0.0021 0.3147; neighbours 2 Zr at 2.06–2.08 Å, 3 Nd at 2.46–3.29 Å
O ×1 at 0.7910 0.0112 0.8297; neighbours 2 Zr at 2.07–2.16 Å, 3 Nd at 2.43–3.17 Å
O ×1 at 0.7715 0.5045 0.9274; neighbours 2 Zr at 2.13–2.22 Å, 2 Nd at 2.26–2.47 Å
O ×1 at 0.4767 0.3289 0.2639; neighbours 2 Zr at 2.09 Å, 2 Nd at 2.44–2.62 Å
O ×1 at 0.6197 0.7357 0.1800; neighbours 2 Zr at 2.05–2.11 Å, 2 Nd at 2.28–2.37 Å
O ×1 at 0.5581 0.2102 0.0364; neighbours 2 Zr at 2.06–2.34 Å, 3 Nd at 2.34–3.28 Å
O ×1 at 0.4782 0.8392 0.9855; neighbours 2 Zr at 2.13–2.26 Å, 3 Nd at 2.36–3.29 Å
O ×1 at 0.5156 0.8218 0.5056; neighbours 2 Zr at 2.13–2.17 Å, 3 Nd at 2.40–3.15 Å
O ×1 at 0.5006 0.1801 0.4964; neighbours 2 Zr at 2.05–2.22 Å, 2 Nd at 2.45–2.57 Å
O ×1 at 0.3653 0.2493 0.8274; neighbours 2 Zr at 2.01–2.13 Å, 2 Nd at 2.35–2.42 Å
O ×1 at 0.4927 0.5541 0.7504; neighbours 4 Zr at 2.21–2.90 Å, 2 Nd at 2.38–2.42 Å
O ×1 at 0.2867 0.5037 0.0808; neighbours 2 Zr at 2.09–2.13 Å, 3 Nd at 2.36–3.13 Å
O ×1 at 0.2213 0.0036 0.1881; neighbours 2 Zr at 2.06–2.09 Å, 2 Nd at 2.49–2.72 Å
O ×1 at 0.2055 0.0105 0.6629; neighbours 2 Zr at 2.10–2.18 Å, 3 Nd at 2.44–3.04 Å
O ×1 at 0.2358 0.5015 0.5700; neighbours 2 Zr at 2.11–2.19 Å, 2 Nd at 2.26–2.55 Å
O ×1 at 0.9831 0.3091 0.2421; neighbours 2 Zr at 2.16 Å, 3 Nd at 2.36–3.23 Å
O ×1 at 0.0121 0.6706 0.2503; neighbours 2 Zr at 2.11–2.23 Å, 4 Nd at 2.29–3.31 Å
Volume 66.5 Å³ per formula unit, formation energy -3.505 eV/atom